Relaxed crystal structure (computed, machine-learned potential, ±5 kJ/mol per atom)

Na2LiV5H18O23
Space group P-1 (No. 2), 98 atoms in the conventional cell
Cell: a = 8.502 Å, b = 10.509 Å, c = 11.913 Å, α = 105.85 °, β = 101.47 °, γ = 98.66 °
Na ×2 at 0.7782 0.1490 0.4826; neighbours 6 O at 2.35–2.52 Å
Na ×2 at 0.0072 0.2485 0.3085; neighbours 6 O at 2.33–2.55 Å
Li ×2 at 0.0030 0.2097 0.0672; neighbours 4 O at 1.94 Å
V ×2 at 0.2109 0.3435 0.7305; neighbours 6 O at 1.60–2.34 Å
V ×2 at 0.4038 0.2286 0.9166; neighbours 6 O at 1.61–2.23 Å
V ×2 at 0.6905 0.4875 0.0008; neighbours 6 O at 1.69–2.13 Å
V ×2 at 0.4913 0.6047 0.8168; neighbours 6 O at 1.62–2.22 Å
V ×2 at 0.5687 0.3223 0.7330; neighbours 6 O at 1.60–2.31 Å
H ×2 at 0.7047 0.8735 0.4777; neighbours 1 O at 0.97 Å
H ×2 at 0.6542 0.9501 0.5903; neighbours 1 O at 0.98 Å
H ×2 at 0.5048 0.9817 0.2828; neighbours 1 O at 0.98 Å
H ×2 at 0.5058 0.1327 0.2942; neighbours 1 O at 0.97 Å
H ×2 at 0.8860 0.9623 0.3019; neighbours 1 O at 0.97 Å
H ×2 at 0.0536 0.0402 0.3906; neighbours 1 O at 0.98 Å
H ×2 at 0.8764 0.4201 0.5071; neighbours 1 O at 0.96 Å
H ×2 at 0.7826 0.3940 0.3775; neighbours 1 O at 0.98 Å
H ×2 at 0.3287 0.4282 0.3946; neighbours 1 O at 0.97 Å
H ×2 at 0.3212 0.3742 0.5036; neighbours 1 O at 0.97 Å
H ×2 at 0.7332 0.0782 0.0879; neighbours 1 O at 0.97 Å
H ×2 at 0.7252 0.2256 0.0919; neighbours 1 O at 0.98 Å
H ×2 at 0.1745 0.4356 0.2090; neighbours 1 O at 0.97 Å
H ×2 at 0.9954 0.4506 0.1686; neighbours 1 O at 0.97 Å
H ×2 at 0.1220 0.0181 0.1421; neighbours 1 O at 0.97 Å
H ×2 at 0.2532 0.1488 0.1656; neighbours 1 O at 0.97 Å
H ×2 at 0.0305 0.1946 0.8605; neighbours 1 O at 0.98 Å
H ×2 at 0.8640 0.2307 0.8758; neighbours 1 O at 0.97 Å
O ×2 at 0.0381 0.2951 0.6322; neighbours 1 V at 1.60 Å, 1 Na at 2.52 Å
O ×2 at 0.2071 0.2115 0.8025; neighbours 2 V at 1.82–1.88 Å
O ×2 at 0.3645 0.0936 0.9537; neighbours 1 V at 1.61 Å
O ×2 at 0.5999 0.3296 0.0441; neighbours 3 V at 1.95–1.97 Å
O ×2 at 0.8513 0.5470 0.1257; neighbours 2 V at 1.70–2.00 Å
O ×2 at 0.6851 0.6454 0.9616; neighbours 3 V at 1.85–2.03 Å
O ×2 at 0.5330 0.7439 0.7841; neighbours 1 V at 1.62 Å
O ×2 at 0.2948 0.5210 0.7229; neighbours 2 V at 1.76–1.93 Å
O ×2 at 0.4551 0.4283 0.8841; neighbours 6 V at 2.09–2.34 Å
O ×2 at 0.3562 0.2814 0.6442; neighbours 2 V at 1.82–1.84 Å
O ×2 at 0.5160 0.1862 0.8064; neighbours 2 V at 1.77–1.91 Å
O ×2 at 0.7560 0.3951 0.8863; neighbours 2 V at 1.69–2.04 Å
O ×2 at 0.6055 0.4966 0.7277; neighbours 2 V at 1.83–1.86 Å
O ×2 at 0.6642 0.2490 0.6402; neighbours 1 V at 1.60 Å, 1 Na at 2.35 Å
O ×2 at 0.7388 0.9564 0.5461; neighbours 2 H at 0.97 Å, 1 Na at 2.35 Å
O ×2 at 0.5178 0.0708 0.3412; neighbours 2 H at 0.97 Å, 1 Na at 2.37 Å
O ×2 at 0.9421 0.0502 0.3597; neighbours 2 H at 0.97 Å, 2 Na at 2.35–2.36 Å
O ×2 at 0.8434 0.3510 0.4297; neighbours 2 H at 0.96 Å, 2 Na at 2.36–2.39 Å
O ×2 at 0.2547 0.3884 0.4343; neighbours 2 H at 0.97 Å, 1 Na at 2.33 Å
O ×2 at 0.7997 0.1697 0.1154; neighbours 2 H at 0.97 Å, 1 Li at 1.95 Å, 1 Na at 2.45 Å
O ×2 at 0.0605 0.3875 0.1883; neighbours 2 H at 0.97 Å, 1 Li at 1.95 Å, 1 Na at 2.36 Å
O ×2 at 0.1363 0.1145 0.1524; neighbours 2 H at 0.97 Å, 1 Li at 1.94 Å, 1 Na at 2.55 Å
O ×2 at 0.9376 0.1729 0.8940; neighbours 2 H at 0.97 Å, 1 Li at 1.94 Å
Volume 489.7 Å³ per formula unit, formation energy -8011 kJ/mol